Crystal structure (calculated, machine-learned potential, ±0.03 eV per atom)

### MgMn4O7F
Space group P1 (No. 1), 13 atoms in the conventional cell
Cell: a = 4.839 Å, b = 4.917 Å, c = 6.024 Å, α = 78.83 °, β = 86.38 °, γ = 81.61 °
Mg ×1 at 0.2797 0.5262 0.0785
Mn ×1 at 0.7432 0.0373 0.8775
Mn ×1 at 0.2635 0.9905 0.3340
Mn ×1 at 0.7520 0.4895 0.3505
Mn ×1 at 0.2317 0.4647 0.6119
O ×1 at 0.9801 0.2613 0.1718
O ×1 at 0.4161 0.2675 0.8685
O ×1 at 0.4629 0.2798 0.3569
O ×1 at 0.9181 0.2602 0.6210
O ×1 at 0.0507 0.6947 0.3489
O ×1 at 0.5031 0.7148 0.5359
O ×1 at 0.5788 0.7646 0.1041
F ×1 at 0.0577 0.7628 0.8476
Volume 139.0 Å³ per formula unit, formation energy -28.12 eV per formula unit